# Polymorphs of ErMnO3 (computed, ±0.8 kcal/mol)

A) Pnma, 55.6 Å³ per formula unit, relative energy 1.0 kcal/mol; a = 5.826 Å, b = 7.305 Å, c = 5.225 Å
   Er (0.913, 0.750, 0.519): 8 O at 2.22–2.55 Å
   Mn (0.000, 0.500, 0.000): 6 O at 1.91–2.22 Å
   O (0.329, 0.444, 0.198): 2 Mn at 1.91–2.22 Å, 3 Er at 2.27–2.55 Å
   O (0.459, 0.250, 0.618): 2 Mn at 1.94 Å, 2 Er at 2.22–2.28 Å

B) P6_3cm, 60.9 Å³ per formula unit, relative energy 0.0 kcal/mol; a = 6.094 Å, c = 11.368 Å
   Er (0.333, 0.667, 0.729): 7 O at 2.25–2.39 Å
   Er (0.000, 0.000, 0.273): 7 O at 2.25–2.30 Å
   Mn (0.000, 0.334, 0.998): 5 O at 1.88–2.05 Å
   O (0.333, 0.667, 0.518): 3 Mn at 2.04 Å, 1 Er at 2.39 Å
   O (0.000, 0.000, 0.474): 3 Mn at 2.05 Å, 1 Er at 2.28 Å
   O (0.000, 0.640, 0.333): 1 Mn at 1.88 Å, 3 Er at 2.29 Å
   O (0.000, 0.694, 0.662): 1 Mn at 1.88 Å, 3 Er at 2.25 Å

# Polymorphs of ErNi4Al (±4 kJ/mol)

A) Cmmm, 83.0 Å³ per formula unit, energy above the lowest 0.0 kJ/mol; a = 4.958 Å, b = 8.357 Å, c = 4.006 Å
   Er (0.000, 0.000, 0.000): 14 Ni at 2.77–3.15 Å, 4 Al at 3.19 Å, 2 Er at 4.01 Å
   Al (0.500, 0.000, 0.500): 8 Ni at 2.43–2.45 Å, 4 Er at 3.19 Å
   Ni (0.000, 0.331, 0.000): 2 Al at 2.45 Å, 7 Ni at 2.45–2.83 Å, 3 Er at 2.77–2.85 Å
   Ni (0.750, 0.250, 0.500): 2 Al at 2.43 Å, 6 Ni at 2.45–2.48 Å, 4 Er at 3.15 Å
B) P-6m2, 83.7 Å³ per formula unit, energy above the lowest 38.4 kJ/mol; a = 5.007 Å, c = 3.856 Å
   Er (0.333, 0.667, 0.500): 15 Ni at 2.89–3.16 Å, 3 Al at 2.89 Å, 2 Er at 3.86 Å
   Al (0.667, 0.333, 0.500): 9 Ni at 2.42–2.89 Å, 3 Er at 2.89 Å
   Ni (0.000, 0.000, 0.500): 6 Ni at 2.40 Å, 3 Er at 2.89 Å, 3 Al at 2.89 Å
   Ni (0.329, 0.165, 0.000): 6 Ni at 2.40–2.53 Å, 2 Al at 2.42 Å, 4 Er at 3.16 Å

# Polymorphs of ErNiAl (±1.9 kJ/mol)

1) Amm2, 51.1 Å³ per formula unit, relative energy 20.3 kJ/mol
   Er: 5 Ni at 2.91–3.17 Å, 7 Al at 3.09–3.16 Å, 4 Er at 3.22–3.43 Å
   Er: 4 Er at 2.98–3.22 Å, 7 Ni at 3.02–3.10 Å, 5 Al at 3.03–3.14 Å
   Al: 4 Ni at 2.52–2.66 Å, 2 Al at 2.72 Å, 6 Er at 3.03–3.14 Å
   Al: 2 Ni at 2.60–2.69 Å, 4 Al at 2.62–2.72 Å, 6 Er at 3.10–3.16 Å
   Ni: 6 Al at 2.60–2.69 Å, 6 Er at 3.10–3.17 Å
   Ni: 2 Al at 2.52 Å, 4 Ni at 2.62–2.71 Å, 6 Er at 2.91–3.05 Å
   Ni: 2 Al at 2.53 Å, 4 Ni at 2.62–2.66 Å, 6 Er at 2.92–3.05 Å
2) Amm2, 51.4 Å³ per formula unit, relative energy 23.6 kJ/mol
   Er: 7 Ni at 2.92–3.18 Å, 5 Al at 3.10–3.12 Å, 4 Er at 3.10–3.21 Å
   Er: 5 Ni at 2.89–3.07 Å, 7 Al at 3.06–3.20 Å, 4 Er at 3.14–3.54 Å
   Al: 6 Ni at 2.52–2.73 Å, 6 Er at 3.06–3.10 Å
   Al: 2 Ni at 2.55 Å, 4 Al at 2.61–2.70 Å, 6 Er at 3.12–3.18 Å
   Al: 2 Ni at 2.54 Å, 4 Al at 2.61–2.64 Å, 6 Er at 3.10–3.20 Å
   Ni: 4 Al at 2.53–2.55 Å, 2 Ni at 2.73 Å, 6 Er at 3.04–3.14 Å
   Ni: 2 Al at 2.52–2.73 Å, 4 Ni at 2.64–2.73 Å, 6 Er at 2.89–3.18 Å
3) P-62m, 52.6 Å³ per formula unit, relative energy 0.0 kJ/mol
   Er: 5 Ni at 2.81–2.90 Å, 6 Al at 3.05–3.14 Å, 6 Er at 3.63–3.76 Å
   Al: 4 Ni at 2.51–2.71 Å, 2 Al at 2.88 Å, 6 Er at 3.05–3.14 Å
   Ni: 3 Al at 2.71 Å, 6 Er at 2.81 Å
   Ni: 6 Al at 2.51 Å, 3 Er at 2.90 Å

# Polymorphs of ErNiAs

A) P6_3/mmc, 52.4 Å³ per formula unit, relative energy 0.0 kJ/mol; a = 4.028 Å, c = 14.916 Å
   Er (0.000, 0.000, 0.750): 6 Ni at 2.90 Å, 6 As at 3.02 Å, 8 Er at 3.73–4.03 Å
   Er (0.000, 0.000, 0.500): 6 As at 2.94 Å, 6 Ni at 3.06 Å, 8 Er at 3.73–4.03 Å
   Ni (0.667, 0.333, 0.634): 3 As at 2.33 Å, 6 Er at 2.90–3.06 Å
   As (0.667, 0.333, 0.121): 3 Ni at 2.33 Å, 6 Er at 2.94–3.02 Å

B) P-6m2, 52.8 Å³ per formula unit, relative energy 3.2 kJ/mol; a = 4.008 Å, c = 3.797 Å
   Er (0.667, 0.333, 0.500): 6 As at 2.99 Å, 6 Ni at 2.99 Å, 8 Er at 3.80–4.01 Å
   Ni (0.000, 0.000, 0.000): 3 As at 2.31 Å, 6 Er at 2.99 Å
   As (0.333, 0.667, 0.000): 3 Ni at 2.31 Å, 6 Er at 2.99 Å

# Polymorphs of ErNiB4 (±4 kJ/mol)

A) Pbam, 56.3 Å³ per formula unit, relative energy 3.3 kJ/mol; a = 5.863 Å, b = 11.379 Å, c = 3.377 Å
   Er (0.128, 0.350, 0.000): 14 B at 2.55–2.70 Å, 4 Ni at 2.98–3.05 Å, 5 Er at 3.38–3.73 Å
   Ni (0.134, 0.088, 0.000): 10 B at 2.20–2.29 Å, 1 Ni at 2.55 Å, 4 Er at 2.98–3.05 Å
   B (0.285, 0.185, 0.500): 3 B at 1.79 Å, 2 Ni at 2.20 Å, 4 Er at 2.65–2.69 Å
   B (0.362, 0.033, 0.500): 3 B at 1.72–1.79 Å, 2 Ni at 2.25 Å, 4 Er at 2.66–2.68 Å
   B (0.387, 0.452, 0.500): 3 B at 1.71 Å, 4 Ni at 2.27–2.29 Å, 2 Er at 2.55 Å
   B (0.478, 0.308, 0.500): 3 B at 1.72–1.80 Å, 2 Ni at 2.25 Å, 4 Er at 2.62–2.70 Å

B) I4/mmm, 58.9 Å³ per formula unit, relative energy 0.0 kJ/mol; a = 7.462 Å, c = 8.468 Å
   Er (0.500, 0.000, 0.250): 16 B at 2.77–2.82 Å, 4 Ni at 2.94 Å, 6 Er at 3.75–4.23 Å
   Er (0.000, 0.000, 0.798): 16 B at 2.75–2.85 Å, 4 Ni at 3.04 Å, 5 Er at 3.42–3.75 Å
   Ni (0.228, 0.000, 0.500): 6 B at 2.06–2.17 Å, 2 Ni at 2.40 Å, 4 Er at 2.94–3.04 Å
   B (0.267, 0.267, 0.847): 3 B at 1.68–1.74 Å, 2 Ni at 2.17 Å, 4 Er at 2.75–2.85 Å
   B (0.276, 0.111, 0.000): 4 B at 1.66–1.74 Å, 1 Ni at 2.06 Å, 4 Er at 2.80–2.82 Å

# Polymorphs of ErNiGe (±1.9 kJ/mol)

a) Pnma, 51.2 Å³ per formula unit, relative energy 0.0 kJ/mol
   Er: 6 Ni at 2.88–3.14 Å, 6 Ge at 2.92–3.04 Å, 8 Er at 3.45–4.71 Å
   Ni: 4 Ge at 2.43–2.65 Å, 6 Er at 2.88–3.14 Å
   Ge: 4 Ni at 2.43–2.65 Å, 6 Er at 2.92–3.04 Å

b) C2/m, 51.8 Å³ per formula unit, relative energy 29.1 kJ/mol
   Er: 6 Ni at 2.91–3.17 Å, 6 Ge at 2.94–3.12 Å, 6 Er at 3.34–4.10 Å
   Ni: 3 Ge at 2.38–2.57 Å, 1 Ni at 2.65 Å, 6 Er at 2.91–3.17 Å
   Ge: 3 Ni at 2.38–2.57 Å, 1 Ge at 2.67 Å, 6 Er at 2.94–3.12 Å